Polymorphs of MoW2Se2S4 (computed, ±1.4 kcal/mol)

a) P3m1, 246.2 Å³ per formula unit, relative energy 4.7 kcal/mol; a = 3.190 Å, c = 27.939 Å
   Mo: 6 S at 2.41 Å
   W: 0 to 6 S at 2.41 Å, 0 to 6 Se at 2.51 Å
   Se: 3 W at 2.51 Å
   S: 0 to 3 Mo at 2.41 Å, 0 to 3 W at 2.41 Å

b) P3m1, 242.6 Å³ per formula unit, relative energy 4.7 kcal/mol; a = 3.190 Å, c = 27.522 Å
   Mo: 6 S at 2.41 Å
   W: 0 to 6 S at 2.41 Å, 0 to 6 Se at 2.51 Å
   Se: 3 W at 2.51 Å
   S: 0 to 3 Mo at 2.41 Å, 0 to 3 W at 2.41 Å

c) P-6m2, 245.7 Å³ per formula unit, relative energy 0.0 kcal/mol; a = 3.188 Å, c = 27.925 Å
   Mo: 6 Se at 2.50 Å
   W: 6 S at 2.41 Å
   Se: 3 Mo at 2.50 Å
   S: 3 W at 2.41 Å

d) P3m1, 243.4 Å³ per formula unit, relative energy 4.9 kcal/mol; a = 3.190 Å, c = 27.620 Å
   Mo: 6 S at 2.41 Å
   W: 0 to 6 Se at 2.51 Å, 0 to 6 S at 2.41 Å
   Se: 3 W at 2.51 Å
   S: 0 to 3 W at 2.41 Å, 0 to 3 Mo at 2.41 Å

e) P3m1, 243.0 Å³ per formula unit, relative energy 0.3 kcal/mol; a = 3.188 Å, c = 27.606 Å
   Mo: 6 Se at 2.50 Å
   W: 6 S at 2.41 Å
   Se: 3 Mo at 2.50 Å
   S: 3 W at 2.41 Å

* * *

Crystal structure (±0.05 eV/atom)

### Li3WN2
Space group P1 (No. 1), 48 atoms in the conventional cell
Cell: a = 8.352 Å, b = 8.485 Å, c = 9.373 Å, α = 107.48 °, β = 109.38 °, γ = 105.76 °
Li ×1 at 0.2143 0.1260 0.1365
Li ×1 at 0.0100 0.3864 0.3201
Li ×1 at 0.4368 0.0665 0.9156
Li ×1 at 0.2871 0.0154 0.5422
Li ×1 at 0.8037 0.0860 0.0273
Li ×1 at 0.5024 0.5613 0.8192
Li ×1 at 0.8371 0.4474 0.8455
Li ×1 at 0.1465 0.2597 0.5748
Li ×1 at 0.9232 0.7644 0.9684
Li ×1 at 0.3382 0.9507 0.2579
Li ×1 at 0.7686 0.5843 0.5316
Li ×1 at 0.6981 0.7610 0.2996
Li ×1 at 0.6981 0.7793 0.7351
Li ×1 at 0.0833 0.4693 0.7476
Li ×1 at 0.5682 0.8832 0.0728
Li ×1 at 0.7831 0.1038 0.5052
Li ×1 at 0.1858 0.8400 0.9125
Li ×1 at 0.4642 0.4494 0.2547
Li ×1 at 0.0386 0.6049 0.1639
Li ×1 at 0.0037 0.7298 0.4218
Li ×1 at 0.0211 0.2753 0.9559
Li ×1 at 0.6426 0.1040 0.7671
Li ×1 at 0.3161 0.4363 0.4452
Li ×1 at 0.3171 0.3149 0.9037
W ×1 at 0.5438 0.2806 0.5131
W ×1 at 0.7037 0.4427 0.1071
W ×1 at 0.6329 0.2311 0.2615
W ×1 at 0.9852 0.9916 0.2821
W ×1 at 0.4613 0.7871 0.4476
W ×1 at 0.3131 0.6131 0.1106
W ×1 at 0.3333 0.7474 0.6620
W ×1 at 0.9895 0.9777 0.7043
N ×1 at 0.5209 0.0426 0.5160
N ×1 at 0.5004 0.5621 0.0616
N ×1 at 0.2356 0.5105 0.6234
N ×1 at 0.9892 0.9863 0.9037
N ×1 at 0.6629 0.5086 0.6894
N ×1 at 0.8318 0.1203 0.2821
N ×1 at 0.4169 0.0367 0.1067
N ×1 at 0.8786 0.7367 0.2012
N ×1 at 0.8034 0.3227 0.9888
N ×1 at 0.2439 0.1451 0.3822
N ×1 at 0.2483 0.5228 0.2632
N ×1 at 0.1699 0.8830 0.6772
N ×1 at 0.5574 0.8847 0.8511
N ×1 at 0.0473 0.2134 0.7303
N ×1 at 0.1054 0.6319 0.9708
N ×1 at 0.7375 0.8219 0.5401
Volume 68.1 Å³ per formula unit, formation energy -0.398 eV/atom

* * *

Crystal structures (±1.2 kcal/mol per atom)

Na3WNO3
Space group Pmn2_1 (No. 31), 16 atoms in the conventional cell
Cell: a = 7.292 Å, b = 6.200 Å, c = 5.554 Å
Na ×4; neighbours 3 O at 2.28–2.31 Å, 1 N at 2.31 Å
Na ×2; neighbours 3 O at 2.33–2.35 Å, 1 N at 2.34 Å
W ×2; neighbours 1 N at 1.75 Å, 3 O at 1.83 Å
N ×2; neighbours 1 W at 1.75 Å, 3 Na at 2.31–2.34 Å
O ×2; neighbours 1 W at 1.83 Å, 3 Na at 2.28–2.33 Å
O ×4; neighbours 1 W at 1.84 Å, 3 Na at 2.29–2.35 Å
Volume 125.5 Å³ per formula unit, formation energy -320 kcal/mol

---

YbAg
Space group Pm-3m (No. 221), 2 atoms in the conventional cell
Cell: a = 3.650 Å
Yb ×1; neighbours 8 Ag at 3.16 Å, 6 Yb at 3.65 Å
Ag ×1; neighbours 8 Yb at 3.16 Å
Volume 48.6 Å³ per formula unit, formation energy -12 kcal/mol
Same arrangement of atoms: DyHg, MnZn, BePd, SmCd

* * *

Bond lengths by coordination number

bond	neighbours	average length, median (Å)	average length, middle 80% (Å)	crystals	example
W–N	3	1.88	1.86–1.90	5	Sr3WN3
W–N	4	1.87	1.85–1.89	45	Li15W7N19
W–N	6	2.08	1.99–2.11	6	WN18

* * *

Crystal structures

Mg3WN4
Space group P31c (No. 159), 144 atoms in the conventional cell
Cell: a = 15.827 Å, c = 8.894 Å
Mg ×2 at 0.0000 0.0000 0.2506; neighbours 3 N at 1.98 Å
Mg ×2 at 0.6667 0.3333 0.1279; neighbours 3 N at 1.98 Å
Mg ×2 at 0.3333 0.6667 0.1598; neighbours 3 N at 1.96 Å
Mg ×6 at 0.6602 0.6901 0.1224; neighbours 5 N at 2.06–2.61 Å
Mg ×6 at 0.6706 0.0104 0.4067; neighbours 4 N at 2.11–2.21 Å
Mg ×6 at 0.7551 0.8503 0.4339; neighbours 5 N at 2.11–2.56 Å
Mg ×6 at 0.7828 0.9272 0.1091; neighbours 5 N at 2.06–2.57 Å
Mg ×6 at 0.7874 0.2366 0.3062; neighbours 4 N at 1.97–2.17 Å
Mg ×6 at 0.4723 0.5858 0.3321; neighbours 4 N at 2.03–2.39 Å
Mg ×6 at 0.4414 0.8832 0.0210; neighbours 4 N at 2.05–2.13 Å
Mg ×6 at 0.7731 0.2149 0.0067; neighbours 4 N at 2.03–2.11 Å
W ×6 at 0.9015 0.1261 0.2989; neighbours 4 N at 1.83–1.91 Å
W ×6 at 0.8955 0.4613 0.1586; neighbours 4 N at 1.83–1.91 Å
W ×6 at 0.5575 0.7969 0.1609; neighbours 4 N at 1.81–1.93 Å
N ×6 at 0.0089 0.1280 0.2150; neighbours 1 W at 1.84 Å, 3 Mg at 1.98–2.56 Å
N ×6 at 0.6497 0.9212 0.1153; neighbours 1 W at 1.81 Å, 2 Mg at 2.06–2.11 Å
N ×6 at 0.9475 0.2041 0.4654; neighbours 1 W at 1.83 Å, 3 Mg at 2.07–2.25 Å
N ×6 at 0.6398 0.1204 0.3306; neighbours 1 W at 1.87 Å, 3 Mg at 2.11–2.14 Å
N ×6 at 0.7904 0.3313 0.1325; neighbours 1 W at 1.91 Å, 3 Mg at 1.98–2.14 Å
N ×6 at 0.6064 0.7495 0.3186; neighbours 1 W at 1.93 Å, 4 Mg at 2.03–2.39 Å
N ×6 at 0.6288 0.0984 0.9867; neighbours 1 W at 1.85 Å, 3 Mg at 2.11–2.21 Å
N ×6 at 0.0079 0.4551 0.1686; neighbours 1 W at 1.83 Å, 3 Mg at 2.06–2.13 Å
N ×6 at 0.8585 0.1846 0.1536; neighbours 1 W at 1.90 Å, 4 Mg at 2.10–2.61 Å
N ×6 at 0.5330 0.7069 0.0091; neighbours 1 W at 1.86 Å, 3 Mg at 1.97–2.38 Å
N ×6 at 0.8044 0.0015 0.3724; neighbours 1 W at 1.91 Å, 4 Mg at 2.18–2.57 Å
N ×6 at 0.4420 0.7982 0.2018; neighbours 1 W at 1.87 Å, 3 Mg at 1.96–2.10 Å
Volume 107.2 Å³ per formula unit, formation energy -128 kcal/mol
Same arrangement of atoms: Mg3MoN4

---

K9CuN2S8O18
Space group I-42d (No. 122), 152 atoms in the conventional cell
Cell: a = 12.960 Å, c = 15.206 Å
K ×4 at 0.0000 0.0000 0.5000; neighbours 8 O at 2.72–2.99 Å
K ×8 at 0.0000 0.0000 0.2564; neighbours 6 O at 2.67–3.44 Å, 2 S at 3.34 Å
K ×8 at 0.5376 0.2500 0.6250; neighbours 4 O at 2.61–2.66 Å, 4 S at 3.19–3.53 Å
K ×16 at 0.7529 0.8032 0.4984; neighbours 7 O at 2.69–3.06 Å, 2 S at 3.38–3.52 Å
Cu ×4 at 0.5000 0.5000 0.5000; neighbours 4 S at 2.36 Å
S ×16 at 0.6329 0.5800 0.5811; neighbours 1 S at 2.03 Å, 1 Cu at 2.36 Å, 5 K at 3.19–3.53 Å
S ×16 at 0.7423 0.4731 0.6101; neighbours 3 O at 1.46 Å, 1 S at 2.03 Å
N ×8 at 0.9861 0.7500 0.6250; neighbours 3 O at 1.24–1.26 Å
O ×16 at 0.0356 0.6672 0.6181; neighbours 1 N at 1.26 Å, 4 K at 2.79–3.06 Å
O ×8 at 0.8904 0.7500 0.6250; neighbours 1 N at 1.24 Å, 2 K at 2.71 Å
O ×16 at 0.6920 0.3776 0.6395; neighbours 1 S at 1.47 Å, 4 K at 2.61–3.44 Å
O ×16 at 0.8080 0.5153 0.6796; neighbours 1 S at 1.46 Å, 2 K at 2.69–2.72 Å
O ×16 at 0.8008 0.4549 0.5290; neighbours 1 S at 1.47 Å, 3 K at 2.66–2.72 Å
Volume 638.5 Å³ per formula unit, formation energy -1315 kcal/mol

---

SbAsNO4F2
Space group P2_1 (No. 4), 36 atoms in the conventional cell
Cell: a = 5.320 Å, b = 9.796 Å, c = 10.130 Å, β = 91.46 °
Sb ×2 at 0.3011 0.6317 0.0878; neighbours 2 F at 1.86–1.89 Å, 4 O at 1.94–2.01 Å, 1 As at 2.76 Å
Sb ×2 at 0.6991 0.3680 0.4122; neighbours 2 F at 1.86–1.89 Å, 4 O at 1.94–2.01 Å, 1 As at 2.76 Å
As ×2 at 0.3581 0.6651 0.4025; neighbours 4 O at 1.67–1.71 Å, 1 Sb at 2.76 Å
As ×2 at 0.6425 0.3346 0.0975; neighbours 4 O at 1.67–1.71 Å, 1 Sb at 2.76 Å
N ×2 at 0.0783 0.4681 0.7577; neighbours 1 N at 1.10 Å
N ×2 at 0.9139 0.5345 0.7418; neighbours 1 N at 1.10 Å
O ×2 at 0.4483 0.6674 0.9105; neighbours 1 As at 1.71 Å, 1 Sb at 2.01 Å
O ×2 at 0.5515 0.3323 0.5895; neighbours 1 As at 1.71 Å, 1 Sb at 2.01 Å
O ×2 at 0.8000 0.3249 0.9534; neighbours 1 As at 1.70 Å, 1 Sb at 2.01 Å
O ×2 at 0.2006 0.6747 0.5467; neighbours 1 As at 1.70 Å, 1 Sb at 2.01 Å
O ×2 at 0.6042 0.5596 0.4169; neighbours 1 As at 1.67 Å, 1 Sb at 1.94 Å
O ×2 at 0.3966 0.4402 0.0830; neighbours 1 As at 1.67 Å, 1 Sb at 1.94 Å
O ×2 at 0.8276 0.3701 0.2306; neighbours 1 As at 1.69 Å, 1 Sb at 1.98 Å
O ×2 at 0.1728 0.6295 0.2694; neighbours 1 As at 1.69 Å, 1 Sb at 1.98 Å
F ×2 at 0.6059 0.6859 0.1713; neighbours 1 Sb at 1.89 Å
F ×2 at 0.3942 0.3142 0.3286; neighbours 1 Sb at 1.89 Å
F ×2 at 0.9844 0.9270 0.5303; neighbours 1 Sb at 1.86 Å
F ×2 at 0.0155 0.0724 0.9695; neighbours 1 Sb at 1.86 Å
Volume 131.9 Å³ per formula unit, formation energy -309 kcal/mol

---

CaYb3
Space group Fm-3m (No. 225), 16 atoms in the conventional cell
Cell: a = 8.611 Å
Ca ×4 at 0.0000 0.5000 0.0000; neighbours 14 Yb at 3.73–4.31 Å
Yb ×8 at 0.2500 0.7500 0.2500; neighbours 10 Yb at 3.73–4.31 Å, 4 Ca at 3.73 Å
Yb ×4 at 0.0000 0.0000 0.0000; neighbours 8 Yb at 3.73 Å, 6 Ca at 4.31 Å
Volume 159.6 Å³ per formula unit, formation energy 2 kcal/mol
Same arrangement of atoms: Yb3Cd, FeAg3, Eu3Re, Ni3Al

* * *

Polymorphs of Li3WN2 (±4 kJ/mol)

a) P2_1/m, 72.6 Å³ per formula unit, energy above the lowest 0.0 kJ/mol; a = 4.812 Å, b = 6.277 Å, c = 4.818 Å, β = 94.0 °
   Li: 3 N at 2.07–2.30 Å
   W: 3 N at 1.82–1.93 Å
   N: 1 to 2 W at 1.82–1.93 Å, 4 to 5 Li at 2.07–2.30 Å

b) P1, 68.1 Å³ per formula unit, energy above the lowest 17.9 kJ/mol; a = 8.352 Å, b = 8.485 Å, c = 9.373 Å, α = 107.5 °, β = 109.4 °, γ = 105.8 °
   Li: 2 to 4 N at 1.90–2.51 Å
   W: 2 to 4 N at 1.81–2.23 Å, 0 to 2 W at 2.63–2.70 Å
   N: 1 to 2 W at 1.81–2.23 Å, 4 to 6 Li at 1.90–2.51 Å

* * *

Crystal structure (±1.2 kcal/mol per atom)

### W2N
Space group R-3m (No. 166), 27 atoms in the conventional cell
Cell: a = 2.856 Å, c = 45.881 Å
W ×6 at 0.6667 0.3333 0.1915; neighbours 3 N at 2.18 Å, 10 W at 2.81–2.86 Å
W ×6 at 0.6667 0.3333 0.2533; neighbours 3 N at 2.17 Å, 10 W at 2.81–2.86 Å
W ×6 at 0.0000 0.0000 0.3029; neighbours 3 N at 2.16 Å, 9 W at 2.81–2.86 Å
N ×3 at 0.6667 0.3333 0.3333; neighbours 6 W at 2.16 Å
N ×6 at 0.0000 0.0000 0.2224; neighbours 6 W at 2.17 Å
Volume 36.0 Å³ per formula unit, formation energy −11 kcal/mol

* * *

Crystal structures (±5 kJ/mol per atom)

WN
Space group P-6m2 (No. 187), 2 atoms in the conventional cell
Cell: a = 2.848 Å, c = 2.879 Å
W ×1 at 0.3333 0.6667 0.0000; neighbours 6 N at 2.19 Å, 8 W at 2.85–2.88 Å
N ×1 at 0.0000 0.0000 0.5000; neighbours 6 W at 2.19 Å
Volume 20.2 Å³ per formula unit, formation energy -15 kJ/mol
Same arrangement of atoms: TcB, ReC

---

W3N4
Space group R3m (No. 160), 21 atoms in the conventional cell
Cell: a = 5.839 Å, c = 7.507 Å
W ×9 at 0.6294 0.8147 0.3352; neighbours 6 N at 2.06–2.15 Å, 2 W at 2.59 Å
N ×3 at 0.3333 0.6667 0.1364; neighbours 6 W at 2.11 Å
N ×9 at 0.1674 0.3347 0.8415; neighbours 4 W at 2.06–2.15 Å
Volume 73.9 Å³ per formula unit, formation energy -80 kJ/mol

---

WN2
Space group P1 (No. 1), 12 atoms in the conventional cell
Cell: a = 3.827 Å, b = 6.572 Å, c = 6.714 Å, α = 73.72 °, β = 89.31 °, γ = 73.30 °
W ×1 at 0.9349 0.2044 0.2815; neighbours 6 N at 1.85–2.44 Å
W ×1 at 0.8272 0.4096 0.7144; neighbours 6 N at 1.83–2.32 Å
W ×1 at 0.2021 0.6129 0.2769; neighbours 6 N at 1.76–2.38 Å
W ×1 at 0.0385 0.8245 0.6918; neighbours 6 N at 1.76–2.43 Å
N ×1 at 0.8956 0.1125 0.6579; neighbours 3 W at 1.76–2.44 Å
N ×1 at 0.3737 0.2647 0.3012; neighbours 3 W at 1.85–2.15 Å
N ×1 at 0.8729 0.2743 0.9956; neighbours 2 W at 1.83 Å
N ×1 at 0.7515 0.5127 0.3541; neighbours 4 W at 2.03–2.32 Å
N ×1 at 0.2672 0.4570 0.6453; neighbours 4 W at 1.83–2.43 Å
N ×1 at 0.1487 0.7187 0.0043; neighbours 2 W at 1.76–2.02 Å
N ×1 at 0.6101 0.7281 0.7040; neighbours 3 W at 1.91–2.09 Å
N ×1 at 0.0775 0.8807 0.3731; neighbours 3 W at 1.95–2.08 Å
Volume 38.7 Å³ per formula unit, formation energy -5 kJ/mol

* * *

Bond lengths by coordination number

{"bond": "W(VI)–N", "neighbours": "4", "average length, median (Å)": "1.87", "average length, middle 80% (Å)": "1.85–1.90", "crystals": "34", "example": "Mg3WN4"}

* * *

Crystal structures

WN
Space group Fm-3m (No. 225), 8 atoms in the conventional cell
Cell: a = 4.324 Å
W ×4 at 0.5000 0.0000 0.5000
N ×4 at 0.5000 0.5000 0.5000
Volume 20.2 Å³ per formula unit, formation energy 63 kJ/mol
Same arrangement of atoms: CdSe, NbN, VO, NiCl

---

Mg4Si7
Space group Cm (No. 8), 44 atoms in the conventional cell
Cell: a = 29.503 Å, b = 3.996 Å, c = 7.118 Å, β = 93.87 °
Mg ×2 at 0.8885 0.0000 0.6460
Mg ×2 at 0.6807 0.0000 0.1804
Mg ×2 at 0.6029 0.5000 0.3011
Mg ×2 at 0.7480 0.5000 0.0134
Mg ×2 at 0.8322 0.0000 0.0125
Mg ×2 at 0.4769 0.0000 0.8192
Mg ×2 at 0.6391 0.5000 0.8678
Mg ×2 at 0.7082 0.5000 0.5009
Si ×2 at 0.8910 0.5000 0.2139
Si ×2 at 0.8874 0.5000 0.8804
Si ×2 at 0.4257 0.5000 0.3356
Si ×2 at 0.5049 0.5000 0.3201
Si ×2 at 0.7008 0.0000 0.7980
Si ×2 at 0.6425 0.0000 0.5406
Si ×2 at 0.5218 0.0000 0.1522
Si ×2 at 0.8156 0.5000 0.7048
Si ×2 at 0.7715 0.0000 0.3120
Si ×2 at 0.5274 0.5000 0.6442
Si ×2 at 0.5951 0.0000 0.0347
Si ×2 at 0.8191 0.5000 0.3524
Si ×2 at 0.7715 0.0000 0.6653
Si ×2 at 0.5737 0.0000 0.7044
Volume 209.3 Å³ per formula unit, formation energy 128 kJ/mol

---

Bi2TiO5
Space group P2_1/c (No. 14), 32 atoms in the conventional cell
Cell: a = 3.933 Å, b = 10.926 Å, c = 11.314 Å, β = 91.07 °
Ti ×4 at 0.7546 0.3682 0.2914
Bi ×4 at 0.8019 0.7103 0.4238
Bi ×4 at 0.7606 0.0513 0.3604
O ×4 at 0.2052 0.1066 0.5188
O ×4 at 0.7777 0.3203 0.4425
O ×4 at 0.7698 0.5330 0.2386
O ×4 at 0.2346 0.7355 0.3109
O ×4 at 0.2684 0.3845 0.2669
Volume 121.5 Å³ per formula unit, formation energy -1504 kJ/mol

---

Cu3V2H24O12F12
Space group P-1 (No. 2), 53 atoms in the conventional cell
Cell: a = 7.428 Å, b = 7.534 Å, c = 8.039 Å, α = 88.40 °, β = 89.67 °, γ = 86.99 °
V ×1 at 0.0000 0.5000 0.0000
V ×1 at 0.5000 0.0000 0.5000
Cu ×1 at 0.0000 0.0000 0.0000
Cu ×1 at 0.0000 0.5000 0.5000
Cu ×1 at 0.5000 0.5000 0.0000
H ×2 at 0.7895 0.9852 0.2456
H ×2 at 0.8941 0.7973 0.2272
H ×2 at 0.7573 0.9689 0.7807
H ×2 at 0.7008 0.8608 0.9412
H ×2 at 0.8774 0.1808 0.5136
H ×2 at 0.0723 0.1667 0.4418
H ×2 at 0.7462 0.5458 0.6981
H ×2 at 0.6677 0.6039 0.5207
H ×2 at 0.4904 0.2559 0.7885
H ×2 at 0.6092 0.1731 0.9330
H ×2 at 0.7175 0.4654 0.2298
H ×2 at 0.6032 0.2946 0.2415
O ×2 at 0.9058 0.9262 0.2178
O ×2 at 0.7563 0.9687 0.9036
O ×2 at 0.9668 0.2481 0.4538
O ×2 at 0.7528 0.5205 0.5793
O ×2 at 0.5068 0.2562 0.9097
O ×2 at 0.5964 0.4229 0.2156
F ×2 at 0.9043 0.2751 0.0353
F ×2 at 0.9053 0.5758 0.2228
F ×2 at 0.7753 0.5832 0.8986
F ×2 at 0.5880 0.0895 0.2903
F ×2 at 0.7504 0.9925 0.5855
F ×2 at 0.5469 0.7668 0.4175
Volume 449.0 Å³ per formula unit, formation energy -8105 kJ/mol